Relaxed crystal structures (computed, ±5 kJ/mol per atom)

FeCoB
Space group Fmmm (No. 69), 24 atoms in the conventional cell
Cell: a = 4.219 Å, b = 7.028 Å, c = 7.166 Å
Fe ×8 at 0.0000 0.3344 0.5000; neighbours 4 B at 2.16 Å, 3 Fe at 2.33–2.42 Å, 8 Co at 2.64–2.69 Å
Co ×8 at 0.5000 0.0000 0.1673; neighbours 4 B at 2.13 Å, 3 Co at 2.40–2.42 Å, 8 Fe at 2.64–2.69 Å
B ×8 at 0.2500 0.2500 0.2500; neighbours 4 Co at 2.13 Å, 4 Fe at 2.16 Å
Volume 26.6 Å³ per formula unit, formation energy −63 kJ/mol

---

Ca2PdHg
Space group Fm-3m (No. 225), 16 atoms in the conventional cell
Cell: a = 7.243 Å
Ca ×8 at 0.2500 0.7500 0.2500; neighbours 4 Hg at 3.14 Å, 4 Pd at 3.14 Å, 6 Ca at 3.62 Å
Hg ×4 at 0.0000 0.0000 0.0000; neighbours 8 Ca at 3.14 Å
Pd ×4 at 0.0000 0.5000 0.0000; neighbours 8 Ca at 3.14 Å
Volume 95.0 Å³ per formula unit, formation energy −215 kJ/mol

---

LiMg6Ni
Space group Pm (No. 6), 8 atoms in the conventional cell
Cell: a = 5.908 Å, b = 4.579 Å, c = 5.909 Å, β = 105.42 °
Li ×1 at 0.1037 0.0000 0.8971; neighbours 10 Mg at 2.83–3.17 Å
Mg ×1 at 0.3614 0.5000 0.0965; neighbours 2 Li at 2.83 Å, 2 Ni at 2.92–3.00 Å, 9 Mg at 2.95–3.41 Å
Mg ×1 at 0.9011 0.5000 0.6403; neighbours 2 Li at 2.83 Å, 2 Ni at 2.93–3.00 Å, 9 Mg at 2.95–3.39 Å
Mg ×1 at 0.8731 0.5000 0.1316; neighbours 10 Mg at 2.95–3.22 Å, 2 Li at 3.17 Å
Mg ×1 at 0.1575 0.0000 0.4225; neighbours 2 Ni at 2.74 Å, 9 Mg at 2.88–3.41 Å, 2 Li at 2.91–3.04 Å
Mg ×1 at 0.5787 0.0000 0.8422; neighbours 2 Ni at 2.76 Å, 9 Mg at 2.88–3.39 Å, 2 Li at 2.91–3.03 Å
Mg ×1 at 0.6288 0.0000 0.3703; neighbours 10 Mg at 2.88–3.22 Å, 2 Ni at 3.16 Å
Ni ×1 at 0.3957 0.5000 0.5994; neighbours 10 Mg at 2.74–3.16 Å
Volume 154.1 Å³ per formula unit, formation energy 3 kJ/mol

---

YCo4Si
Space group P-6m2 (No. 187), 6 atoms in the conventional cell
Cell: a = 5.049 Å, c = 3.733 Å
Y ×1 at 0.3333 0.6667 0.0000; neighbours 15 Co at 2.92–3.14 Å, 3 Si at 2.92 Å, 2 Y at 3.73 Å
Co ×1 at 0.0000 0.0000 0.0000; neighbours 6 Co at 2.37 Å, 3 Y at 2.92 Å, 3 Si at 2.92 Å
Co ×3 at 0.3340 0.1670 0.5000; neighbours 2 Si at 2.37 Å, 6 Co at 2.37–2.53 Å, 4 Y at 3.14 Å
Si ×1 at 0.6667 0.3333 0.0000; neighbours 9 Co at 2.37–2.92 Å, 3 Y at 2.92 Å
Volume 82.4 Å³ per formula unit, formation energy −200 kJ/mol


Relaxed crystal structures (±0.05 eV per atom)

LiPN2
Space group I-42d (No. 122), 16 atoms in the conventional cell
Cell: a = 4.516 Å, c = 7.206 Å
Li ×4 at 0.5000 0.0000 0.2500; neighbours 4 N at 2.08 Å
P ×4 at 0.5000 0.0000 0.7500; neighbours 4 N at 1.63 Å
N ×8 at 0.2500 0.3304 0.3750; neighbours 2 P at 1.63 Å, 2 Li at 2.08 Å
Volume 36.7 Å³ per formula unit, formation energy -3.63 eV per formula unit
Same arrangement of atoms: LiBO2

---

Mg14ZnSiO16
Space group P1 (No. 1), 32 atoms in the conventional cell
Cell: a = 4.270 Å, b = 8.393 Å, c = 8.405 Å, α = 89.84 °, β = 89.99 °, γ = 89.92 °
Mg ×1 at 0.9944 0.0018 0.5019; neighbours 6 O at 2.05–2.14 Å
Mg ×1 at 0.9951 0.4992 0.4973; neighbours 6 O at 1.96–2.14 Å
Mg ×1 at 0.4947 0.2520 0.9995; neighbours 6 O at 2.08–2.18 Å
Mg ×1 at 0.4999 0.7495 0.0000; neighbours 6 O at 2.06–2.17 Å
Mg ×1 at 0.4942 0.2509 0.4999; neighbours 6 O at 2.09–2.14 Å
Mg ×1 at 0.4949 0.7494 0.5003; neighbours 6 O at 2.09–2.14 Å
Mg ×1 at 0.4945 0.0004 0.2493; neighbours 6 O at 2.09–2.14 Å
Mg ×1 at 0.4986 0.5000 0.2492; neighbours 6 O at 2.06–2.17 Å
Mg ×1 at 0.4943 0.9998 0.7509; neighbours 6 O at 2.10–2.14 Å
Mg ×1 at 0.4962 0.4996 0.7511; neighbours 6 O at 2.08–2.19 Å
Mg ×1 at 0.9950 0.2443 0.2471; neighbours 6 O at 2.06–2.20 Å
Mg ×1 at 0.9956 0.7580 0.2573; neighbours 6 O at 2.02–2.14 Å
Mg ×1 at 0.9947 0.2547 0.7536; neighbours 6 O at 2.08–2.17 Å
Mg ×1 at 0.9958 0.7462 0.7448; neighbours 6 O at 2.06–2.20 Å
Zn ×1 at 0.9946 0.9986 0.9979; neighbours 6 O at 1.97–2.17 Å
Si ×1 at 0.0191 0.5183 0.0204; neighbours 3 O at 1.64–1.92 Å
O ×1 at 0.9945 0.9986 0.2556; neighbours 5 Mg at 2.02–2.14 Å, 1 Zn at 2.17 Å
O ×1 at 0.9927 0.5059 0.2482; neighbours 1 Si at 1.92 Å, 5 Mg at 2.09–2.20 Å
O ×1 at 0.9943 0.9965 0.7461; neighbours 5 Mg at 2.05–2.17 Å, 1 Zn at 2.12 Å
O ×1 at 0.9928 0.5017 0.7310; neighbours 5 Mg at 1.96–2.16 Å
O ×1 at 0.4937 0.2517 0.2476; neighbours 6 Mg at 2.08–2.14 Å
O ×1 at 0.4947 0.7494 0.2487; neighbours 6 Mg at 2.09–2.14 Å
O ×1 at 0.4935 0.2511 0.7516; neighbours 6 Mg at 2.08–2.14 Å
O ×1 at 0.4946 0.7481 0.7523; neighbours 6 Mg at 2.08–2.14 Å
O ×1 at 0.4934 0.9945 0.0002; neighbours 4 Mg at 2.06–2.16 Å, 2 Zn at 2.13 Å
O ×1 at 0.6386 0.5008 0.0011; neighbours 1 Si at 1.64 Å, 4 Mg at 2.17–2.19 Å
O ×1 at 0.4945 0.0001 0.5002; neighbours 6 Mg at 2.10–2.14 Å
O ×1 at 0.4937 0.5002 0.4942; neighbours 6 Mg at 2.06–2.16 Å
O ×1 at 0.9919 0.2333 0.0018; neighbours 1 Zn at 1.97 Å, 4 Mg at 2.06–2.15 Å
O ×1 at 0.9964 0.7442 0.0061; neighbours 1 Si at 1.90 Å, 4 Mg at 2.11–2.20 Å, 1 Zn at 2.14 Å
O ×1 at 0.9942 0.2498 0.4964; neighbours 6 Mg at 2.08–2.16 Å
O ×1 at 0.9948 0.7514 0.4983; neighbours 6 Mg at 2.03–2.14 Å
Volume 301.3 Å³ per formula unit, formation energy -92.04 eV per formula unit

---

MgNi2O4
Space group P2/c (No. 13), 28 atoms in the conventional cell
Cell: a = 5.593 Å, b = 4.914 Å, c = 11.326 Å, β = 117.71 °
Mg ×2 at 0.0000 0.6707 0.2500; neighbours 6 O at 2.08–2.16 Å
Mg ×2 at 0.5000 0.9861 0.7500; neighbours 6 O at 2.10–2.13 Å
Ni ×4 at 0.2377 0.9876 0.9888; neighbours 6 O at 1.86–2.13 Å
Ni ×2 at 0.0000 0.5000 0.0000; neighbours 6 O at 1.86–2.01 Å
Ni ×2 at 0.5000 0.5000 0.0000; neighbours 6 O at 1.86–2.06 Å
O ×4 at 0.1564 0.6438 0.9000; neighbours 3 Ni at 1.86–1.91 Å, 1 Mg at 2.16 Å
O ×4 at 0.3401 0.3012 0.0935; neighbours 3 Ni at 1.86–1.95 Å, 1 Mg at 2.11 Å
O ×4 at 0.1318 0.8371 0.1133; neighbours 3 Ni at 1.91–2.03 Å, 2 Mg at 2.10–2.16 Å
O ×4 at 0.3669 0.1571 0.8820; neighbours 3 Ni at 1.87–2.13 Å, 2 Mg at 2.08–2.13 Å
Volume 68.9 Å³ per formula unit, formation energy -10.90 eV per formula unit

---

Sr2Cu2EuGaO7
Space group Ima2 (No. 46), 52 atoms in the conventional cell
Cell: a = 22.767 Å, b = 5.489 Å, c = 5.388 Å
Sr ×8 at 0.8489 0.4837 0.0012; neighbours 9 O at 2.45–3.14 Å
Eu ×4 at 0.5000 0.5000 0.9976; neighbours 8 O at 2.40–2.45 Å
Ga ×4 at 0.7500 0.5710 0.5403; neighbours 4 O at 1.83–1.89 Å
Cu ×8 at 0.9256 0.9992 0.9976; neighbours 5 O at 1.93–2.34 Å
O ×8 at 0.6763 0.4552 0.4748; neighbours 1 Ga at 1.83 Å, 1 Cu at 2.34 Å, 4 Sr at 2.48–3.14 Å
O ×8 at 0.5634 0.2516 0.7489; neighbours 2 Cu at 1.94 Å, 2 Eu at 2.40–2.41 Å, 2 Sr at 2.73 Å
O ×8 at 0.9337 0.7494 0.2468; neighbours 2 Cu at 1.93 Å, 2 Eu at 2.44 Å, 2 Sr at 2.76–2.79 Å
O ×4 at 0.7500 0.8798 0.3879; neighbours 2 Ga at 1.88 Å, 2 Sr at 2.45 Å
Volume 168.3 Å³ per formula unit, formation energy -30.75 eV per formula unit

---

AlH4NF4
Space group P4_2/mbc (No. 135), 40 atoms in the conventional cell
Cell: a = 5.023 Å, c = 12.666 Å
Al ×4 at 0.0000 0.5000 0.5000; neighbours 6 F at 1.77–1.81 Å
H ×16 at 0.6674 0.4988 0.7036; neighbours 1 N at 1.03 Å
N ×4 at 0.5000 0.5000 0.7500; neighbours 4 H at 1.03 Å
F ×8 at 0.0000 0.5000 0.6396; neighbours 1 Al at 1.77 Å
F ×8 at 0.2005 0.2002 0.5000; neighbours 2 Al at 1.81 Å
Volume 79.9 Å³ per formula unit, formation energy -21.59 eV per formula unit

---

U2S2O19
Space group P-1 (No. 2), 46 atoms in the conventional cell
Cell: a = 8.881 Å, b = 8.883 Å, c = 10.614 Å, α = 98.63 °, β = 113.65 °, γ = 109.87 °
U ×2 at 0.3629 0.7240 0.2863; neighbours 7 O at 1.75–2.90 Å
U ×2 at 0.9379 0.0763 0.2134; neighbours 7 O at 1.75–2.90 Å
S ×2 at 0.9451 0.6963 0.0104; neighbours 4 O at 1.46 Å
S ×2 at 0.1861 0.9343 0.4896; neighbours 4 O at 1.46 Å
O ×2 at 0.7745 0.5429 0.9115; neighbours 1 S at 1.46 Å, 1 U at 2.45 Å
O ×2 at 0.1318 0.8629 0.5888; neighbours 1 S at 1.46 Å, 1 U at 2.45 Å
O ×2 at 0.0495 0.6584 0.1388; neighbours 1 S at 1.47 Å, 1 U at 2.38 Å
O ×2 at 0.0200 0.9104 0.3612; neighbours 1 S at 1.47 Å, 1 U at 2.38 Å
O ×2 at 0.2797 0.8459 0.4448; neighbours 1 S at 1.48 Å, 1 U at 2.35 Å
O ×2 at 0.9020 0.8350 0.0553; neighbours 1 S at 1.48 Å, 1 U at 2.35 Å
O ×2 at 0.6846 0.8836 0.4389; neighbours 1 S at 1.48 Å, 1 U at 2.37 Å
O ×2 at 0.9447 0.2466 0.0616; neighbours 1 S at 1.48 Å, 1 U at 2.37 Å
O ×2 at 0.5111 0.6515 0.0388; neighbours 1 O at 1.20 Å
O ×2 at 0.1140 0.4712 0.4627; neighbours 1 O at 1.20 Å
O ×2 at 0.5151 0.3915 0.2940; neighbours 1 O at 1.27 Å
O ×2 at 0.5994 0.2208 0.2046; neighbours 1 O at 1.27 Å
O ×2 at 0.5876 0.6673 0.1662; neighbours 1 O at 1.20 Å, 1 U at 2.90 Å
O ×2 at 0.0031 0.4218 0.3353; neighbours 1 O at 1.20 Å, 1 U at 2.90 Å
O ×2 at 0.6214 0.3712 0.2490; neighbours 2 O at 1.27 Å
O ×2 at 0.3890 0.8754 0.1986; neighbours 1 U at 1.75 Å
O ×2 at 0.1769 0.1900 0.3008; neighbours 1 U at 1.75 Å
O ×2 at 0.3661 0.5851 0.3869; neighbours 1 U at 1.75 Å
O ×2 at 0.6987 0.9785 0.1131; neighbours 1 U at 1.75 Å
Volume 340.1 Å³ per formula unit, formation energy -35.91 eV per formula unit